# Crystal structure (computed, ±0.03 eV per atom)

### Ba3Y2F12
Space group P2_1/c (No. 14), 68 atoms in the conventional cell
Cell: a = 9.822 Å, b = 10.798 Å, c = 14.299 Å, β = 131.41 °
Ba ×4 at 0.7160 0.7472 0.9362
Ba ×4 at 0.6113 0.3822 0.9603
Ba ×4 at 0.3211 0.9913 0.8075
Y ×4 at 0.7913 0.1308 0.8341
Y ×4 at 0.9483 0.8069 0.7872
F ×4 at 0.9794 0.2059 0.0231
F ×4 at 0.5954 0.8773 0.0132
F ×4 at 0.7339 0.5268 0.8918
F ×4 at 0.4121 0.6036 0.8643
F ×4 at 0.2403 0.8293 0.9179
F ×4 at 0.2622 0.3932 0.8949
F ×4 at 0.9704 0.9972 0.8559
F ×4 at 0.6531 0.9917 0.8491
F ×4 at 0.9562 0.2671 0.8218
F ×4 at 0.0034 0.6118 0.8216
F ×4 at 0.6906 0.7474 0.7370
F ×4 at 0.6190 0.2870 0.7854
Volume 284.3 Å³ per formula unit, formation energy -72.53 eV per formula unit